## Crystal structures (calculated, machine-learned potential, ±3 kJ/mol per atom)

InBiO3
Space group R3m (No. 160), 15 atoms in the conventional cell
Cell: a = 5.931 Å, c = 7.557 Å
In ×3 at 0.6667 0.3333 0.3431
Bi ×3 at 0.6667 0.3333 0.9374
O ×9 at 0.8175 0.6350 0.1287
Volume 76.7 Å³ per formula unit, formation energy -719 kJ/mol

Li2VP4O12
Space group C2/c (No. 15), 76 atoms in the conventional cell
Cell: a = 9.125 Å, b = 14.342 Å, c = 7.527 Å, β = 102.38 °
Li ×8 at 0.3410 0.1563 0.7550
V ×4 at 0.5000 0.6296 0.7500
P ×8 at 0.1379 0.9271 0.6743
P ×8 at 0.3985 0.8259 0.8780
O ×8 at 0.1388 0.0307 0.6649
O ×8 at 0.1501 0.8719 0.5117
O ×8 at 0.2676 0.8989 0.8431
O ×8 at 0.3444 0.7308 0.8135
O ×8 at 0.4735 0.1626 0.5715
O ×4 at 0.5000 0.8669 0.7500
O ×4 at 0.5000 0.3895 0.7500
Volume 240.5 Å³ per formula unit, formation energy -4586 kJ/mol

CaCo2O4
Space group Cmcm (No. 63), 28 atoms in the conventional cell
Cell: a = 3.067 Å, b = 9.760 Å, c = 9.572 Å
Ca ×4 at 0.5000 0.3934 0.7500
Co ×8 at 0.0000 0.3653 0.0673
O ×8 at 0.5000 0.2251 0.3936
O ×4 at 0.0000 0.4266 0.2500
O ×4 at 0.0000 0.0000 0.0000
Volume 71.6 Å³ per formula unit, formation energy -1194 kJ/mol

GdAsO4
Space group I4_1/amd (No. 141), 24 atoms in the conventional cell, origin choice 2
Cell: a = 7.119 Å, c = 6.334 Å
Gd ×4 at 0.5000 0.2500 0.6250
As ×4 at 0.5000 0.7500 0.8750
O ×16 at 0.3197 0.7500 0.0464
Volume 80.3 Å³ per formula unit, formation energy -1568 kJ/mol